Relaxed crystal structures (computed, from a machine-learned potential, ±1.2 kcal/mol per atom)

SnH10Cl4O5
Space group C2/c (No. 15), 80 atoms in the conventional cell
Cell: a = 12.328 Å, b = 9.778 Å, c = 8.550 Å, β = 104.05 °
Sn ×4; neighbours 2 O at 2.11 Å, 4 Cl at 2.38 Å
H ×8; neighbours 1 O at 0.97 Å
H ×8; neighbours 1 O at 0.98 Å
H ×8; neighbours 1 O at 0.99 Å
H ×8; neighbours 1 O at 0.99 Å
H ×8; neighbours 1 O at 0.97 Å
Cl ×8; neighbours 1 Sn at 2.38 Å
Cl ×8; neighbours 1 Sn at 2.39 Å
O ×8; neighbours 2 H at 0.97 Å
O ×8; neighbours 2 H at 0.99 Å, 1 Sn at 2.11 Å
O ×4; neighbours 2 H at 0.97 Å
Volume 250.0 Å³ per formula unit, formation energy -534 kcal/mol

SnH8Cl4O4
Space group Cc (No. 9), 136 atoms in the conventional cell
Cell: a = 23.875 Å, b = 6.693 Å, c = 11.468 Å, β = 93.68 °
Sn ×4; neighbours 2 O at 2.11–2.14 Å, 4 Cl at 2.36–2.40 Å
Sn ×4; neighbours 2 O at 2.12 Å, 4 Cl at 2.36–2.39 Å
H ×4; neighbours 1 O at 0.97 Å
H ×4; neighbours 1 O at 1.00 Å
H ×4; neighbours 1 O at 0.99 Å
H ×4; neighbours 1 O at 0.99 Å
H ×4; neighbours 1 O at 1.00 Å
H ×4; neighbours 1 O at 0.97 Å
H ×4; neighbours 1 O at 0.99 Å
H ×4; neighbours 1 O at 0.99 Å
H ×4; neighbours 1 O at 0.97 Å
H ×4; neighbours 1 O at 0.97 Å
H ×4; neighbours 1 O at 0.98 Å
H ×4; neighbours 1 O at 0.97 Å
H ×4; neighbours 1 O at 0.97 Å
H ×4; neighbours 1 O at 0.97 Å
H ×4; neighbours 1 O at 0.97 Å
H ×4; neighbours 1 O at 0.97 Å
Cl ×4; neighbours 1 Sn at 2.37 Å
Cl ×4; neighbours 1 Sn at 2.36 Å
Cl ×4; neighbours 1 Sn at 2.40 Å
Cl ×4; neighbours 1 Sn at 2.40 Å
Cl ×4; neighbours 1 Sn at 2.39 Å
Cl ×4; neighbours 1 Sn at 2.36 Å
Cl ×4; neighbours 1 Sn at 2.38 Å
Cl ×4; neighbours 1 Sn at 2.39 Å
O ×4; neighbours 2 H at 0.97–1.00 Å, 1 Sn at 2.14 Å
O ×4; neighbours 2 H at 0.99 Å, 1 Sn at 2.11 Å
O ×4; neighbours 2 H at 0.97–1.00 Å, 1 Sn at 2.12 Å
O ×4; neighbours 2 H at 0.99 Å, 1 Sn at 2.13 Å
O ×4; neighbours 2 H at 0.97 Å
O ×4; neighbours 2 H at 0.97 Å
O ×4; neighbours 2 H at 0.97 Å
O ×4; neighbours 2 H at 0.97 Å
Volume 228.6 Å³ per formula unit, formation energy -454 kcal/mol

SnH6Cl4O3
Space group P2_1/c (No. 14), 56 atoms in the conventional cell
Cell: a = 6.299 Å, b = 10.986 Å, c = 11.824 Å, β = 90.30 °
Sn ×4; neighbours 2 O at 2.14–2.16 Å, 4 Cl at 2.34–2.40 Å
H ×4; neighbours 1 O at 0.99 Å
H ×4; neighbours 1 O at 0.97 Å
H ×4; neighbours 1 O at 0.98 Å
H ×4; neighbours 1 O at 0.99 Å
H ×4; neighbours 1 O at 0.97 Å
H ×4; neighbours 1 O at 0.97 Å
Cl ×4; neighbours 1 Sn at 2.39 Å
Cl ×4; neighbours 1 Sn at 2.38 Å
Cl ×4; neighbours 1 Sn at 2.40 Å
Cl ×4; neighbours 1 Sn at 2.34 Å
O ×4; neighbours 2 H at 0.97–0.99 Å, 1 Sn at 2.14 Å
O ×4; neighbours 2 H at 0.98–0.99 Å, 1 Sn at 2.16 Å
O ×4; neighbours 2 H at 0.97 Å
Volume 204.5 Å³ per formula unit, formation energy -375 kcal/mol

SnH6Cl2O11
Space group P6_3 (No. 173), 40 atoms in the conventional cell
Cell: a = 7.056 Å, c = 9.733 Å
Sn ×2; neighbours 6 O at 2.22–2.90 Å
H ×6; neighbours 1 O at 0.97 Å
H ×6; neighbours 1 O at 0.97 Å
Cl ×2; neighbours 4 O at 1.43–1.46 Å
Cl ×2; neighbours 4 O at 1.43 Å
O ×6; neighbours 2 H at 0.97 Å, 1 Sn at 2.22 Å
O ×6; neighbours 1 Cl at 1.44 Å, 1 Sn at 2.90 Å
O ×2; neighbours 1 Cl at 1.43 Å
O ×6; neighbours 1 Cl at 1.43 Å
O ×2; neighbours 1 Cl at 1.46 Å
Volume 209.9 Å³ per formula unit, formation energy -299 kcal/mol

SrH9ClO5
Space group P-1 (No. 2), 32 atoms in the conventional cell
Cell: a = 5.958 Å, b = 7.202 Å, c = 7.659 Å, α = 89.55 °, β = 72.07 °, γ = 88.34 °
Sr ×2; neighbours 8 O at 2.54–2.70 Å, 1 Cl at 3.16 Å
H ×2; neighbours 1 O at 0.97 Å
H ×2; neighbours 1 O at 1.01 Å
H ×2; neighbours 1 O at 0.97 Å
H ×2; neighbours 1 O at 0.99 Å
H ×2; neighbours 1 O at 0.97 Å
H ×2; neighbours 1 O at 1.00 Å
H ×2; neighbours 1 O at 1.00 Å
H ×2; neighbours 1 O at 0.97 Å
H ×2; neighbours 1 O at 0.97 Å
Cl ×2; neighbours 1 Sr at 3.16 Å
O ×2; neighbours 2 H at 0.97–1.01 Å, 1 Sr at 2.67 Å
O ×2; neighbours 2 H at 0.97 Å, 2 Sr at 2.62–2.66 Å
O ×2; neighbours 2 H at 0.97–1.00 Å, 2 Sr at 2.65–2.70 Å
O ×2; neighbours 2 H at 0.97–1.00 Å, 2 Sr at 2.66–2.70 Å
O ×2; neighbours 1 H at 0.97 Å, 1 Sr at 2.54 Å
Volume 156.3 Å³ per formula unit, formation energy -535 kcal/mol

SrH18Cl2O17
Space group Cmcm (No. 63), 152 atoms in the conventional cell
Cell: a = 18.729 Å, b = 6.787 Å, c = 10.981 Å
Sr ×4; neighbours 9 O at 2.61–2.69 Å
H ×16; neighbours 1 O at 0.97 Å
H ×16; neighbours 1 O at 0.98 Å
H ×16; neighbours 1 O at 0.98 Å
H ×16; neighbours 1 O at 0.97 Å
H ×8; neighbours 1 O at 0.97 Å
Cl ×8; neighbours 4 O at 1.43 Å
O ×16; neighbours 1 Cl at 1.44 Å
O ×8; neighbours 2 H at 0.97 Å
O ×8; neighbours 2 H at 0.98 Å, 1 Sr at 2.61 Å
O ×16; neighbours 2 H at 0.97 Å, 1 Sr at 2.63 Å
O ×8; neighbours 1 Cl at 1.44 Å, 1 Sr at 2.69 Å
O ×8; neighbours 1 Cl at 1.43 Å
O ×4; neighbours 2 H at 0.97 Å, 1 Sr at 2.63 Å
Volume 349.0 Å³ per formula unit, formation energy -896 kcal/mol